## Crystal structures (calculated, ±0.05 eV/atom)

Zr4Al3C6
Space group P6_3/mmc (No. 194), 26 atoms in the conventional cell
Cell: a = 3.333 Å, c = 32.936 Å
Zr ×4 at 0.3333 0.6667 0.0401; neighbours 6 C at 2.33–2.38 Å, 12 Zr at 3.27–3.33 Å
Zr ×4 at 0.0000 0.0000 0.8795; neighbours 6 C at 2.29–2.48 Å, 3 Al at 2.96 Å, 9 Zr at 3.27–3.33 Å
Al ×4 at 0.6667 0.3333 0.3110; neighbours 4 C at 2.01–2.05 Å, 3 Al at 2.78 Å, 3 Zr at 2.96 Å
Al ×2 at 0.3333 0.6667 0.2500; neighbours 3 C at 1.92 Å, 6 Al at 2.78 Å
C ×4 at 0.6667 0.3333 0.4171; neighbours 6 Zr at 2.29–2.38 Å
C ×4 at 0.3333 0.6667 0.1679; neighbours 3 Al at 2.05 Å, 3 Zr at 2.48 Å
C ×2 at 0.3333 0.6667 0.7500; neighbours 5 Al at 1.92–2.01 Å
C ×2 at 0.0000 0.0000 0.5000; neighbours 6 Zr at 2.33 Å
Volume 158.4 Å³ per formula unit, formation energy -0.774 eV/atom

---

ZrAl4C4
Space group P-3m1 (No. 164), 18 atoms in the conventional cell
Cell: a = 3.332 Å, c = 21.938 Å
Zr ×2 at 0.3333 0.6667 0.5616; neighbours 6 C at 2.35 Å, 3 Al at 2.99 Å, 9 Zr at 3.32 Å
Al ×2 at 0.3333 0.6667 0.0454; neighbours 4 C at 1.91–2.17 Å, 6 Al at 2.77–2.96 Å
Al ×2 at 0.0000 0.0000 0.3339; neighbours 4 C at 1.92–2.13 Å, 3 Al at 2.96 Å, 3 Zr at 2.99 Å
Al ×2 at 0.0000 0.0000 0.1479; neighbours 4 C at 1.95–2.15 Å, 6 Al at 2.66–2.96 Å
Al ×2 at 0.3333 0.6667 0.2316; neighbours 4 C at 1.95–2.17 Å, 6 Al at 2.66–2.96 Å
C ×1 at 0.0000 0.0000 0.0000; neighbours 6 Al at 2.17 Å
C ×2 at 0.0000 0.0000 0.2462; neighbours 5 Al at 1.92–2.15 Å
C ×1 at 0.0000 0.0000 0.5000; neighbours 6 Zr at 2.35 Å
C ×2 at 0.6667 0.3333 0.8675; neighbours 5 Al at 1.91–2.17 Å
C ×2 at 0.6667 0.3333 0.6243; neighbours 3 Al at 2.13 Å, 3 Zr at 2.36 Å
Volume 105.5 Å³ per formula unit, formation energy -0.440 eV/atom

---

Zr2Al3C4
Space group P6_3mc (No. 186), 18 atoms in the conventional cell
Cell: a = 3.213 Å, c = 26.804 Å
Zr ×2 at 0.6667 0.3333 0.7121; neighbours 6 C at 2.30–2.35 Å, 3 Al at 3.01 Å, 9 Zr at 3.21–3.26 Å
Zr ×2 at 0.3333 0.6667 0.8123; neighbours 3 C at 2.23 Å, 3 Al at 3.05 Å, 9 Zr at 3.21–3.26 Å
Al ×2 at 0.0000 0.0000 0.4028; neighbours 3 Al at 2.92 Å, 3 Zr at 3.05 Å
Al ×2 at 0.0000 0.0000 0.6238; neighbours 6 C at 2.11–2.34 Å, 3 Zr at 3.01 Å
Al ×2 at 0.3333 0.6667 0.4871; neighbours 3 C at 2.07 Å, 3 Al at 2.92 Å
C ×2 at 0.3333 0.6667 0.0217; neighbours 1 C at 1.30 Å, 3 Al at 2.07 Å
C ×2 at 0.6667 0.3333 0.1613; neighbours 3 Al at 2.11 Å, 3 Zr at 2.30 Å
C ×2 at 0.0000 0.0000 0.7659; neighbours 6 Zr at 2.23–2.35 Å
C ×2 at 0.6667 0.3333 0.5703; neighbours 1 C at 1.30 Å, 3 Al at 2.34 Å
Volume 119.8 Å³ per formula unit, formation energy -0.172 eV/atom

---

Zr5Al3C
Space group P6_3/mcm (No. 193), 18 atoms in the conventional cell
Cell: a = 8.233 Å, c = 5.663 Å
Zr ×4 at 0.3333 0.6667 0.5000; neighbours 8 Zr at 2.83–3.58 Å, 6 Al at 2.88 Å
Zr ×6 at 0.0000 0.7762 0.7500; neighbours 2 C at 2.32 Å, 5 Al at 2.87–3.19 Å, 10 Zr at 3.19–3.58 Å
Al ×6 at 0.0000 0.4017 0.7500; neighbours 9 Zr at 2.87–3.19 Å
C ×2 at 0.0000 0.0000 0.5000; neighbours 6 Zr at 2.32 Å
Volume 166.2 Å³ per formula unit, formation energy -0.565 eV/atom